## SmFeAl polymorphs (calculated, ±0.5 kcal/mol)

a) Amm2, 56.1 Å³ per formula unit, relative energy 0.0 kcal/mol
   Sm: 7 Fe at 3.15–3.21 Å, 5 Al at 3.17 Å, 4 Sm at 3.21–3.33 Å
   Sm: 5 Fe at 3.08–3.28 Å, 7 Al at 3.10–3.25 Å, 4 Sm at 3.27–3.45 Å
   Al: 6 Fe at 2.62–2.83 Å, 6 Sm at 3.10–3.17 Å
   Al: 4 Al at 2.66–2.80 Å, 2 Fe at 2.74 Å, 6 Sm at 3.17–3.25 Å
   Al: 4 Al at 2.68–2.78 Å, 2 Fe at 2.70 Å, 6 Sm at 3.18–3.23 Å
   Fe: 2 Fe at 2.56 Å, 4 Al at 2.62–2.74 Å, 6 Sm at 3.15–3.28 Å
   Fe: 4 Fe at 2.56–2.86 Å, 2 Al at 2.63–2.83 Å, 6 Sm at 3.08–3.18 Å

b) Amm2, 55.8 Å³ per formula unit, relative energy 0.6 kcal/mol
   Sm: 5 Fe at 3.07–3.22 Å, 7 Al at 3.16–3.21 Å, 4 Sm at 3.30–3.44 Å
   Sm: 7 Fe at 3.09–3.24 Å, 5 Al at 3.10–3.24 Å, 4 Sm at 3.11–3.33 Å
   Al: 4 Fe at 2.64–2.75 Å, 2 Al at 2.81 Å, 6 Sm at 3.10–3.21 Å
   Al: 2 Fe at 2.66–2.73 Å, 4 Al at 2.69–2.81 Å, 6 Sm at 3.18–3.24 Å
   Fe: 6 Al at 2.66–2.75 Å, 6 Sm at 3.22–3.24 Å
   Fe: 4 Fe at 2.62–2.83 Å, 2 Al at 2.66 Å, 6 Sm at 3.07–3.13 Å
   Fe: 4 Fe at 2.63–2.76 Å, 2 Al at 2.64 Å, 6 Sm at 3.11–3.14 Å


## SmGa6 polymorphs (±7 meV/atom)

a) P1, 133.7 Å³ per formula unit, relative energy 78 meV/atom; a = 5.661 Å, b = 6.139 Å, c = 8.223 Å, α = 110.0 °, β = 95.2 °, γ = 90.1 °
   Sm: 16 Ga at 3.05–3.57 Å, 2 Sm at 4.35 Å
   Ga: 4 to 7 Ga at 2.47–3.02 Å, 1 to 4 Sm at 3.05–3.57 Å
b) P4/nbm, 132.6 Å³ per formula unit, relative energy 0 meV/atom; a = 5.922 Å, c = 7.566 Å
   Sm: 16 Ga at 3.07–3.75 Å, 4 Sm at 4.19 Å
   Ga: 3 to 5 Ga at 2.43–2.60 Å, 2 to 4 Sm at 3.07–3.75 Å


## SmH8N3O15 polymorphs (±4 kcal/mol)

A) P-1, 289.3 Å³ per formula unit, energy above the lowest 35.1 kcal/mol
   Sm: 9 O at 2.37–2.52 Å
   H: 1 O at 0.97–0.99 Å
   N: 3 O at 1.19–1.37 Å
   O: 0 to 1 N at 1.19–1.37 Å, 0 to 1 O at 1.40 Å, 0 to 1 Sm at 2.37–2.52 Å, 0 to 2 H at 0.97–0.99 Å
B) P-1, 287.0 Å³ per formula unit, energy above the lowest 0.0 kcal/mol
   Sm: 10 O at 2.43–2.61 Å
   H: 1 O at 0.97 Å
   N: 3 O at 1.21–1.29 Å
   O: 0 to 1 N at 1.21–1.29 Å, 0 to 1 Sm at 2.43–2.61 Å, 0 to 2 H at 0.97 Å, 0 to 1 O at 1.20 Å
C) P1, 308.2 Å³ per formula unit, energy above the lowest 101.1 kcal/mol
   Sm: 8 to 9 O at 2.03–3.19 Å
   H: 1 O at 0.96–1.00 Å
   N: 2 to 3 O at 1.14–1.59 Å
   O: 0 to 2 H at 0.96–1.00 Å, 0 to 1 O at 1.32–1.43 Å, 0 to 1 N at 1.14–1.59 Å, 0 to 1 Sm at 2.03–3.19 Å


## SmHo3 polymorphs (±0.6 kcal/mol)

A) P6_3/mmc, 123.5 Å³ per formula unit, relative energy 0.0 kcal/mol; a = 7.104 Å, c = 5.649 Å
   Sm (0.667, 0.333, 0.250): 12 Ho at 3.50–3.55 Å
   Ho (0.331, 0.166, 0.750): 8 Ho at 3.48–3.57 Å, 4 Sm at 3.50–3.55 Å

B) I4/mmm, 122.3 Å³ per formula unit, relative energy 1.9 kcal/mol; a = 4.967 Å, c = 9.912 Å
   Sm (0.000, 0.000, 0.000): 12 Ho at 3.51 Å
   Ho (0.500, 0.000, 0.750): 4 Sm at 3.51 Å, 8 Ho at 3.51 Å
   Ho (0.000, 0.000, 0.500): 8 Ho at 3.51 Å, 4 Sm at 3.51 Å